Relaxed crystal structure (calculated, ±0.03 eV/atom)

Mg30HfSnO32
Space group P4/mmm (No. 123), 64 atoms in the conventional cell
Cell: a = 8.495 Å, c = 8.520 Å
Hf ×1 at 0.5000 0.5000 0.0000; neighbours 6 O at 2.19–2.27 Å
Mg ×2 at 0.0000 0.5000 0.0000; neighbours 6 O at 1.96–2.17 Å
Mg ×1 at 0.0000 0.0000 0.5000; neighbours 6 O at 1.96–2.15 Å
Mg ×2 at 0.0000 0.5000 0.5000; neighbours 6 O at 2.09–2.11 Å
Mg ×1 at 0.5000 0.5000 0.5000; neighbours 6 O at 1.99–2.14 Å
Mg ×4 at 0.2498 0.2498 0.0000; neighbours 6 O at 2.13 Å
Mg ×4 at 0.2502 0.2502 0.5000; neighbours 6 O at 2.12 Å
Mg ×8 at 0.0000 0.2545 0.2557; neighbours 6 O at 2.08–2.18 Å
Mg ×8 at 0.5000 0.2488 0.2536; neighbours 6 O at 2.10–2.16 Å
Sn ×1 at 0.0000 0.0000 0.0000; neighbours 6 O at 2.29 Å
O ×2 at 0.0000 0.0000 0.2700; neighbours 5 Mg at 1.96–2.17 Å, 1 Sn at 2.30 Å
O ×4 at 0.0000 0.5000 0.2548; neighbours 6 Mg at 2.09–2.17 Å
O ×2 at 0.5000 0.5000 0.2665; neighbours 5 Mg at 1.99–2.14 Å, 1 Hf at 2.27 Å
O ×8 at 0.2494 0.2494 0.2495; neighbours 6 Mg at 2.12 Å
O ×4 at 0.0000 0.2690 0.0000; neighbours 5 Mg at 1.96–2.18 Å, 1 Sn at 2.29 Å
O ×4 at 0.5000 0.2424 0.0000; neighbours 5 Mg at 2.06–2.16 Å, 1 Hf at 2.19 Å
O ×4 at 0.0000 0.2527 0.5000; neighbours 6 Mg at 2.08–2.15 Å
O ×4 at 0.5000 0.2483 0.5000; neighbours 6 Mg at 2.10–2.14 Å
Volume 614.9 Å³ per formula unit, formation energy -2.929 eV/atom
Same arrangement of atoms: BaCaMg30O32, Mg30CrNbO32, Mg30CoVO32, BaMg30SnO32

Hf3Sn polymorphs (±0.6 kcal/mol)

1) I4/mmm, 86.1 Å³ per formula unit, relative energy 0.0 kcal/mol
   Hf: 12 Hf at 3.03–4.29 Å, 4 Sn at 3.17 Å
   Hf: 4 Sn at 3.03 Å, 12 Hf at 3.17–4.29 Å
   Sn: 12 Hf at 3.03–3.17 Å

2) Pm-3m, 85.0 Å³ per formula unit, relative energy 0.3 kcal/mol
   Hf: 8 Hf at 3.11 Å, 4 Sn at 3.11 Å
   Sn: 12 Hf at 3.11 Å

3) P6_3/mmc, 84.8 Å³ per formula unit, relative energy 1.1 kcal/mol
   Hf: 4 Sn at 3.10 Å, 8 Hf at 3.10 Å
   Sn: 12 Hf at 3.10 Å